## Relaxed crystal structures (computed, machine-learned potential, ±0.05 eV/atom)

### YScHg2
Space group Amm2 (No. 38), 8 atoms in the conventional cell
Cell: a = 4.576 Å, b = 3.689 Å, c = 11.148 Å
Y ×2; neighbours 7 Hg at 2.95–3.20 Å, 4 Y at 3.69–4.58 Å, 6 Sc at 3.74–3.98 Å
Sc ×2; neighbours 7 Hg at 3.01–3.13 Å, 2 Sc at 3.69 Å, 6 Y at 3.74–3.98 Å
Hg ×2; neighbours 2 Hg at 2.97 Å, 4 Y at 3.03 Å, 3 Sc at 3.05–3.13 Å
Hg ×2; neighbours 3 Y at 2.95–3.20 Å, 2 Hg at 2.97 Å, 4 Sc at 3.01 Å
Volume 94.1 Å³ per formula unit, formation energy -0.570 eV/atom

---

### ScZnHg2
Space group Fm-3m (No. 225), 16 atoms in the conventional cell
Cell: a = 6.706 Å
Sc ×4; neighbours 8 Hg at 2.90 Å, 6 Zn at 3.35 Å
Zn ×4; neighbours 8 Hg at 2.90 Å, 6 Sc at 3.35 Å
Hg ×8; neighbours 4 Zn at 2.90 Å, 4 Sc at 2.90 Å
Volume 75.4 Å³ per formula unit, formation energy -0.364 eV/atom

---

## Relaxed crystal structures (±5 kJ/mol per atom)

Sc2ZnHg
Space group P4/mmm (No. 123), 4 atoms in the conventional cell
Cell: a = 4.782 Å, c = 3.460 Å
Sc ×2; neighbours 4 Hg at 2.95 Å, 4 Zn at 2.95 Å, 6 Sc at 3.38–3.46 Å
Zn ×1; neighbours 8 Sc at 2.95 Å
Hg ×1; neighbours 8 Sc at 2.95 Å
Volume 79.1 Å³ per formula unit, formation energy -180 kJ/mol
Same arrangement of atoms: Ca2AuCd, MgY2Tl, Ca2ZnTl

HgSe
Space group Fm-3m (No. 225), 8 atoms in the conventional cell
Cell: a = 5.661 Å
Hg ×4; neighbours 6 Se at 2.83 Å
Se ×4; neighbours 6 Hg at 2.83 Å
Volume 45.4 Å³ per formula unit, formation energy -29 kJ/mol
Same arrangement of atoms: PbS, SnAs, AgBr, CsBr

HgSe
Space group P3_221 (No. 154), 6 atoms in the conventional cell
Cell: a = 4.262 Å, c = 9.689 Å
Hg ×3; neighbours 6 Se at 2.51–3.37 Å
Se ×3; neighbours 6 Hg at 2.51–3.37 Å
Volume 50.8 Å³ per formula unit, formation energy -53 kJ/mol
Same arrangement of atoms: HgS